Median bond lengths in relaxed crystals (calculated, machine-learned potential)

| bond | neighbours | average length, median (Å) | average length, middle 80% (Å) | crystals | example |
| --- | --- | --- | --- | --- | --- |
| H–I | 1 | 1.62 | 1.61–1.63 | 6 | HI3 |

---

| bond | neighbours | average length, median (Å) | average length, middle 80% (Å) | crystals | example |
| --- | --- | --- | --- | --- | --- |
| H(I)–Br | 1 | 1.42 | 1.42–1.43 | 6 | HBr |

---

| bond | neighbours | average length, median (Å) | average length, middle 80% (Å) | crystals | example |
| --- | --- | --- | --- | --- | --- |
| Ru–Te | 6 | 2.64 | 2.62–2.66 | 6 | RuTe2 |

---

bond,neighbours,"average length, median (Å)","average length, middle 80% (Å)",crystals,example
Ir–Se,6,2.51,2.47–2.53,12,IrNb3Se8